Sr2InBiO6 polymorphs (computed, machine-learned potential, ±7 meV/atom)

a) Fm-3m, 141.2 Å³ per formula unit, relative energy 53 meV/atom
   Sr: 12 O at 2.92 Å
   In: 6 O at 2.09 Å
   Bi: 6 O at 2.04 Å
   O: 1 Bi at 2.04 Å, 1 In at 2.09 Å, 4 Sr at 2.92 Å
b) Pn-3, 139.9 Å³ per formula unit, relative energy 0 meV/atom
   Sr: 12 O at 2.91 Å
   Sr: 12 O at 2.51–3.32 Å
   In: 6 O at 2.13 Å
   Bi: 6 O at 2.07 Å
   O: 1 Bi at 2.07 Å, 1 In at 2.13 Å, 4 Sr at 2.51–3.32 Å

---

Sr2InOsO6 polymorphs (±6 kJ/mol)

1) P2_1/c, 129.1 Å³ per formula unit, energy above the lowest 0.0 kJ/mol; a = 5.667 Å, b = 5.683 Å, c = 9.806 Å, β = 125.2 °
   Sr (0.756, 0.031, 0.750): 12 O at 2.49–3.36 Å
   In (0.500, 0.500, 0.500): 6 O at 2.13 Å
   Os (0.000, 0.000, 0.500): 6 O at 1.96 Å
   O (0.692, 0.486, 0.761): 1 Os at 1.96 Å, 1 In at 2.13 Å, 4 Sr at 2.49–3.20 Å
   O (0.239, 0.205, 0.465): 1 Os at 1.96 Å, 1 In at 2.13 Å, 4 Sr at 2.51–3.34 Å
   O (0.166, 0.725, 0.463): 1 Os at 1.96 Å, 1 In at 2.14 Å, 4 Sr at 2.51–3.36 Å

2) Fm-3m, 130.7 Å³ per formula unit, energy above the lowest 38.4 kJ/mol; a = 8.055 Å
   Sr (0.250, 0.750, 0.250): 12 O at 2.85 Å
   In (0.000, 0.000, 0.000): 6 O at 2.09 Å
   Os (0.000, 0.500, 0.000): 6 O at 1.94 Å
   O (0.241, 0.500, 0.000): 1 Os at 1.94 Å, 1 In at 2.09 Å, 4 Sr at 2.85 Å